Relaxed crystal structures (computed, machine-learned potential, ±0.03 eV per atom)

Na42Zn8Nb16Si33S3O144
Space group P1 (No. 1), 246 atoms in the conventional cell
Cell: a = 8.990 Å, b = 15.522 Å, c = 21.733 Å, α = 90.21 °, β = 90.21 °, γ = 90.05 °
Na: neighbours 6 to 8 O at 2.22–3.05 Å
Nb: neighbours 6 O at 1.84–2.28 Å
Zn: neighbours 5 to 6 O at 1.94–2.30 Å
Si: neighbours 4 O at 1.56–1.70 Å
S: neighbours 4 O at 1.43–1.51 Å
O: neighbours 0 to 1 S at 1.43–1.51 Å, 0 to 1 Nb at 1.84–2.28 Å, 0 to 1 Si at 1.56–1.70 Å, 0 to 3 Na at 2.22–3.05 Å, 0 to 1 Zn at 1.94–2.30 Å
Volume 3032.6 Å³ per formula unit, formation energy -655.31 eV per formula unit

---

Na15Zn7Nb5Si9S9O72
Space group P1 (No. 1), 117 atoms in the conventional cell
Cell: a = 8.808 Å, b = 8.823 Å, c = 22.113 Å, α = 90.15 °, β = 91.74 °, γ = 119.81 °
Na: neighbours 5 to 8 O at 2.19–2.99 Å
Nb: neighbours 6 O at 1.84–2.25 Å
Zn: neighbours 4 to 6 O at 1.86–2.30 Å
Si: neighbours 4 O at 1.55–1.75 Å
S: neighbours 4 O at 1.43–1.55 Å
O: neighbours 0 to 1 Si at 1.55–1.75 Å, 0 to 1 Zn at 1.86–2.30 Å, 0 to 3 Na at 2.19–2.99 Å, 0 to 1 S at 1.43–1.55 Å, 0 to 1 Nb at 1.84–2.25 Å
Volume 1490.2 Å³ per formula unit, formation energy -264.02 eV per formula unit

---

Na9Zn5Nb7Si9S9O72
Space group P1 (No. 1), 111 atoms in the conventional cell
Cell: a = 8.720 Å, b = 8.750 Å, c = 22.052 Å, α = 90.06 °, β = 90.41 °, γ = 119.85 °
Na: neighbours 5 to 8 O at 2.18–3.05 Å
Nb: neighbours 6 O at 1.82–2.24 Å
Zn: neighbours 4 to 5 O at 1.88–2.23 Å
Si: neighbours 4 O at 1.54–1.73 Å
S: neighbours 4 O at 1.42–1.53 Å
O: neighbours 0 to 1 Si at 1.54–1.73 Å, 0 to 1 Zn at 1.88–2.23 Å, 0 to 2 Na at 2.18–3.05 Å, 0 to 1 S at 1.42–1.53 Å, 0 to 1 Nb at 1.82–2.24 Å
Volume 1459.3 Å³ per formula unit, formation energy -255.14 eV per formula unit

---

Na6Zn8Nb4Si3S15O72
Space group P1 (No. 1), 108 atoms in the conventional cell
Cell: a = 8.515 Å, b = 8.528 Å, c = 22.189 Å, α = 89.51 °, β = 89.26 °, γ = 60.16 °
Na: neighbours 5 to 7 O at 2.26–2.96 Å
Nb: neighbours 6 O at 1.81–2.15 Å
Zn: neighbours 5 to 6 O at 1.86–2.27 Å
Si: neighbours 4 O at 1.55–1.74 Å
S: neighbours 4 O at 1.43–1.57 Å
O: neighbours 0 to 1 S at 1.43–1.57 Å, 0 to 1 Zn at 1.86–2.27 Å, 0 to 1 Nb at 1.81–2.15 Å, 0 to 1 Si at 1.55–1.74 Å, 0 to 2 Na at 2.26–2.96 Å
Volume 1397.6 Å³ per formula unit, formation energy -211.73 eV per formula unit